Relaxed crystal structures (calculated, ±0.05 eV/atom)

BaPt4Ge12
Space group Im-3 (No. 204), 34 atoms in the conventional cell
Cell: a = 8.652 Å
Ba ×2 at 0.0000 0.0000 0.0000; neighbours 12 Ge at 3.36 Å, 8 Pt at 3.75 Å
Ge ×24 at 0.6433 0.8471 0.0000; neighbours 2 Ge at 2.48–2.65 Å, 2 Pt at 2.50 Å, 1 Ba at 3.36 Å
Pt ×8 at 0.7500 0.7500 0.2500; neighbours 6 Ge at 2.50 Å, 2 Ba at 3.75 Å
Volume 323.8 Å³ per formula unit, formation energy -0.363 eV/atom
Same arrangement of atoms: LaRu4Sb12, LaFe4P12, PrFe4P12, LaOs4Sb12

Ba4Pt3Ge20
Space group Pm-3n (No. 223), 54 atoms in the conventional cell
Cell: a = 10.686 Å
Ba ×2 at 0.5000 0.5000 0.5000; neighbours 20 Ge at 3.39–3.60 Å
Ba ×6 at 0.0000 0.2500 0.5000; neighbours 20 Ge at 3.56–4.13 Å, 4 Pt at 3.78 Å, 2 Ba at 5.34 Å
Ge ×16 at 0.6833 0.3167 0.6833; neighbours 4 Ge at 2.47–2.51 Å, 4 Ba at 3.39–3.97 Å
Ge ×24 at 0.6192 0.1847 0.5000; neighbours 1 Pt at 2.42 Å, 3 Ge at 2.51–2.55 Å, 4 Ba at 3.56–4.13 Å
Pt ×6 at 0.0000 0.5000 0.7500; neighbours 4 Ge at 2.42 Å, 4 Ba at 3.78 Å
Volume 610.1 Å³ per formula unit, formation energy -0.393 eV/atom
Same arrangement of atoms: Ba4Pd3Ge20, Ba4Ga3Si20


Relaxed crystal structure (±1.2 kcal/mol per atom)

BaRhGe3
Space group I4mm (No. 107), 10 atoms in the conventional cell
Cell: a = 4.500 Å, c = 10.233 Å
Ba ×2 at 0.5000 0.5000 0.9091; neighbours 13 Ge at 3.32–4.18 Å, 5 Rh at 3.53–3.58 Å, 4 Ba at 4.50 Å
Ge ×2 at 0.5000 0.5000 0.5009; neighbours 1 Rh at 2.48 Å, 4 Ge at 2.76 Å, 5 Ba at 3.32–4.18 Å
Ge ×4 at 0.5000 0.0000 0.6571; neighbours 2 Rh at 2.48 Å, 2 Ge at 2.76 Å, 4 Ba at 3.39–3.42 Å
Rh ×2 at 0.0000 0.0000 0.7589; neighbours 5 Ge at 2.48 Å, 5 Ba at 3.53–3.58 Å
Volume 103.6 Å³ per formula unit, formation energy -69 kcal/mol
Same arrangement of atoms: BaPdSi3, CePtSi3, SmPtSi3, BaPdGe3